## Relaxed crystal structure (computed, ±0.7 kcal/mol per atom)

MnBiO3
Space group Pmn2_1 (No. 31), 80 atoms in the conventional cell
Cell: a = 15.211 Å, b = 5.639 Å, c = 11.417 Å
Mn ×4 at 0.1259 0.4911 0.1312; neighbours 6 O at 1.89–2.21 Å
Mn ×4 at 0.8746 0.9893 0.3819; neighbours 6 O at 1.89–2.22 Å
Mn ×4 at 0.6247 0.0078 0.3810; neighbours 6 O at 1.89–2.22 Å
Mn ×4 at 0.8760 0.4903 0.6314; neighbours 6 O at 1.94–2.15 Å
Bi ×2 at 0.0000 0.9292 0.6411; neighbours 6 O at 2.21–2.76 Å
Bi ×2 at 0.0000 0.5376 0.3716; neighbours 8 O at 2.18–2.90 Å
Bi ×2 at 0.0000 0.4206 0.8803; neighbours 6 O at 2.19–2.80 Å
Bi ×2 at 0.0000 0.0315 0.1484; neighbours 6 O at 2.20–2.74 Å
Bi ×4 at 0.7516 0.0505 0.6183; neighbours 6 O at 2.20–2.78 Å
Bi ×4 at 0.7504 0.5582 0.3868; neighbours 8 O at 2.18–2.91 Å
O ×4 at 0.1517 0.2906 0.0029; neighbours 2 Mn at 1.89–2.22 Å, 3 Bi at 2.18–2.80 Å
O ×4 at 0.2509 0.5589 0.1674; neighbours 2 Mn at 1.97–1.98 Å, 2 Bi at 2.27–2.51 Å
O ×4 at 0.9016 0.2445 0.7709; neighbours 2 Mn at 1.94–2.15 Å, 3 Bi at 2.19–2.89 Å
O ×4 at 0.8499 0.7378 0.4932; neighbours 2 Mn at 1.94–2.14 Å, 3 Bi at 2.19–2.90 Å
O ×4 at 0.8581 0.2317 0.5220; neighbours 2 Mn at 1.94–2.12 Å, 2 Bi at 2.21–2.91 Å
O ×4 at 0.8956 0.1950 0.2537; neighbours 2 Mn at 1.89–2.20 Å, 2 Bi at 2.20–2.84 Å
O ×4 at 0.9005 0.6930 0.2582; neighbours 2 Mn at 1.89–2.22 Å, 3 Bi at 2.18–2.82 Å
O ×4 at 0.7498 0.9455 0.3419; neighbours 2 Mn at 1.97–1.99 Å, 2 Bi at 2.24–2.55 Å
O ×4 at 0.6053 0.2498 0.2407; neighbours 2 Mn at 1.95–2.12 Å, 1 Bi at 2.21 Å
O ×4 at 0.6489 0.2116 0.5089; neighbours 2 Mn at 1.89–2.21 Å, 2 Bi at 2.20–2.85 Å
O ×2 at 0.5000 0.9641 0.4271; neighbours 2 Mn at 1.98 Å, 2 Bi at 2.23–2.53 Å
O ×2 at 0.0000 0.4219 0.0989; neighbours 2 Mn at 1.99 Å, 2 Bi at 2.27–2.50 Å
O ×2 at 0.0000 0.5398 0.5914; neighbours 2 Mn at 1.96 Å, 2 Bi at 2.27–2.51 Å
O ×2 at 0.0000 0.9274 0.4139; neighbours 2 Mn at 1.97 Å, 2 Bi at 2.25–2.59 Å
Volume 61.2 Å³ per formula unit, formation energy -185 kcal/mol